Crystal structures (calculated, ±6 kJ/mol per atom)

K4CuI2O20
Space group Pc (No. 7), 54 atoms in the conventional cell
Cell: a = 7.344 Å, b = 11.471 Å, c = 11.445 Å, β = 115.75 °
K ×2 at 0.4752 0.9795 0.7636; neighbours 13 O at 2.64–3.54 Å
K ×2 at 0.5250 0.5198 0.2372; neighbours 13 O at 2.64–3.54 Å
K ×2 at 0.9690 0.2069 0.1407; neighbours 9 O at 2.80–3.35 Å
K ×2 at 0.0308 0.2925 0.8592; neighbours 9 O at 2.80–3.32 Å
Cu ×2 at 0.0006 0.2502 0.5002; neighbours 4 O at 1.92–1.94 Å
I ×2 at 0.0590 0.0136 0.4314; neighbours 5 O at 1.79–1.91 Å
I ×2 at 0.9414 0.4865 0.5692; neighbours 5 O at 1.79–1.91 Å
O ×2 at 0.4998 0.2362 0.7868; neighbours 1 O at 1.20 Å, 2 K at 2.88–2.95 Å
O ×2 at 0.5024 0.2640 0.2114; neighbours 1 O at 1.20 Å, 2 K at 2.88–2.95 Å
O ×2 at 0.6424 0.9933 0.5697; neighbours 1 O at 1.20 Å, 3 K at 2.97–3.18 Å
O ×2 at 0.3587 0.5106 0.4318; neighbours 1 O at 1.21 Å, 3 K at 2.97–3.18 Å
O ×2 at 0.2231 0.8976 0.5298; neighbours 1 I at 1.82 Å, 3 K at 2.68–2.93 Å
O ×2 at 0.7775 0.6025 0.4705; neighbours 1 I at 1.82 Å, 3 K at 2.68–2.93 Å
O ×2 at 0.8808 0.1428 0.3583; neighbours 1 I at 1.91 Å, 1 Cu at 1.92 Å, 2 K at 2.93–3.04 Å
O ×2 at 0.1202 0.3575 0.6422; neighbours 1 I at 1.91 Å, 1 Cu at 1.92 Å, 2 K at 2.93–3.03 Å
O ×2 at 0.1769 0.8832 0.0703; neighbours 1 I at 1.87 Å, 1 Cu at 1.94 Å, 1 K at 2.82 Å
O ×2 at 0.8241 0.6165 0.9301; neighbours 1 I at 1.87 Å, 1 Cu at 1.94 Å, 1 K at 2.82 Å
O ×2 at 0.1559 0.0241 0.3130; neighbours 1 I at 1.79 Å, 2 K at 2.64–2.80 Å
O ×2 at 0.8428 0.4749 0.6866; neighbours 1 I at 1.79 Å, 2 K at 2.64–2.80 Å
O ×2 at 0.8403 0.0807 0.8848; neighbours 1 I at 1.81 Å, 3 K at 2.69–3.03 Å
O ×2 at 0.1598 0.4187 0.1171; neighbours 1 I at 1.81 Å, 3 K at 2.69–3.04 Å
O ×2 at 0.4574 0.7716 0.9459; neighbours 1 O at 1.20 Å, 1 K at 3.21 Å
O ×2 at 0.5383 0.7268 0.0513; neighbours 1 O at 1.20 Å, 1 K at 3.22 Å
O ×2 at 0.4424 0.2176 0.8689; neighbours 1 O at 1.20 Å, 3 K at 3.04–3.54 Å
O ×2 at 0.5591 0.2815 0.1288; neighbours 1 O at 1.20 Å, 3 K at 3.06–3.54 Å
O ×2 at 0.7772 0.9372 0.0988; neighbours 1 O at 1.20 Å, 2 K at 3.35–3.53 Å
O ×2 at 0.2221 0.5595 0.9022; neighbours 1 O at 1.21 Å, 2 K at 3.32–3.53 Å
Volume 434.2 Å³ per formula unit, formation energy -1717 kJ/mol

BaTbEuSnO6
Space group P4_2 (No. 77), 40 atoms in the conventional cell
Cell: a = 8.330 Å, c = 8.295 Å
Ba ×2 at 0.0000 0.0000 0.0256; neighbours 10 O at 2.59–3.02 Å
Ba ×2 at 0.5000 0.5000 0.4827; neighbours 10 O at 2.68–3.04 Å
Tb ×4 at 0.7571 0.7415 0.7460; neighbours 6 O at 2.20–2.33 Å
Eu ×2 at 0.0000 0.5000 0.4327; neighbours 8 O at 2.33–2.94 Å
Eu ×2 at 0.5000 0.0000 0.4984; neighbours 8 O at 2.28–2.94 Å
Sn ×4 at 0.2542 0.2471 0.2488; neighbours 6 O at 2.03–2.14 Å
O ×4 at 0.0125 0.7862 0.7990; neighbours 1 Sn at 2.03 Å, 1 Tb at 2.20 Å, 2 Ba at 2.59–2.88 Å, 1 Eu at 2.90 Å
O ×4 at 0.9909 0.6968 0.1970; neighbours 1 Sn at 2.14 Å, 1 Tb at 2.32 Å, 2 Eu at 2.33–2.55 Å, 1 Ba at 2.90 Å
O ×4 at 0.6947 0.8059 0.0115; neighbours 1 Sn at 2.06 Å, 1 Tb at 2.33 Å, 1 Eu at 2.38 Å, 2 Ba at 3.02 Å
O ×4 at 0.6957 0.1924 0.9873; neighbours 1 Sn at 2.10 Å, 1 Tb at 2.22 Å, 1 Eu at 2.33 Å, 2 Ba at 3.02–3.04 Å
O ×4 at 0.4902 0.7212 0.7163; neighbours 1 Sn at 2.05 Å, 1 Tb at 2.24 Å, 2 Ba at 2.68–2.88 Å, 2 Eu at 2.94 Å
O ×4 at 0.5123 0.7882 0.3241; neighbours 1 Sn at 2.06 Å, 1 Tb at 2.23 Å, 1 Eu at 2.28 Å, 1 Ba at 2.74 Å
Volume 143.9 Å³ per formula unit, formation energy -2971 kJ/mol
Same arrangement of atoms: KLaEuSbO6, BaCaLaBiO6, SrLaDySnO6, BaLaEuWO6

BaZrNi
Space group F-43m (No. 216), 12 atoms in the conventional cell
Cell: a = 6.880 Å
Ba ×4 at 0.0000 0.5000 0.5000; neighbours 4 Ni at 2.98 Å, 6 Zr at 3.44 Å, 12 Ba at 4.87 Å
Zr ×4 at 0.0000 0.0000 0.5000; neighbours 4 Ni at 2.98 Å, 6 Ba at 3.44 Å
Ni ×4 at 0.7500 0.7500 0.7500; neighbours 4 Ba at 2.98 Å, 4 Zr at 2.98 Å
Volume 81.4 Å³ per formula unit, formation energy 203 kJ/mol
Same arrangement of atoms: HoAuGe, ThNiSn, YPdBi, GdPtSb

Ce10Se19
Space group P4_2/n (No. 86), 58 atoms in the conventional cell, origin choice 2
Cell: a = 9.306 Å, c = 16.860 Å
Ce ×4 at 0.7500 0.2500 0.3844; neighbours 9 Se at 3.02–3.14 Å
Ce ×8 at 0.9456 0.6466 0.3957; neighbours 8 Se at 2.98–3.17 Å
Ce ×8 at 0.9581 0.6520 0.8793; neighbours 9 Se at 3.02–3.24 Å
Se ×8 at 0.4318 0.6198 0.7506; neighbours 1 Se at 2.48 Å, 4 Ce at 3.03–3.20 Å
Se ×4 at 0.2500 0.7500 0.9349; neighbours 5 Ce at 3.02–3.06 Å
Se ×8 at 0.5264 0.3172 0.7502; neighbours 1 Se at 2.48 Å, 4 Ce at 3.02–3.24 Å
Se ×8 at 0.1485 0.0520 0.5626; neighbours 5 Ce at 2.98–3.10 Å
Se ×8 at 0.6525 0.5492 0.9271; neighbours 5 Ce at 2.99–3.11 Å
Se ×2 at 0.7500 0.7500 0.7500; neighbours 4 Ce at 3.06 Å
Volume 730.1 Å³ per formula unit, formation energy -5657 kJ/mol
Same arrangement of atoms: Sm10S19, La10Se19, Gd10S19, Pr10S19

BaAu2F12
Space group Pm-3m (No. 221), 60 atoms in the conventional cell
Cell: a = 10.390 Å
Ba ×3 at 0.5000 0.0000 0.0000; neighbours 8 F at 2.71 Å
Ba ×1 at 0.0000 0.0000 0.0000
Au ×8 at 0.2492 0.7508 0.7508; neighbours 6 F at 1.87–1.92 Å
F ×24 at 0.1253 0.8747 0.3080; neighbours 1 Au at 1.92 Å, 1 Ba at 2.71 Å
F ×24 at 0.3682 0.1864 0.6318; neighbours 1 Au at 1.87 Å
Volume 280.4 Å³ per formula unit, formation energy -2109 kJ/mol

Sc7C2Cl10
Space group C2/m (No. 12), 38 atoms in the conventional cell
Cell: a = 18.529 Å, b = 3.480 Å, c = 11.740 Å, β = 99.79 °
Sc ×4 at 0.1808 0.0000 0.5067; neighbours 3 C at 2.34–2.37 Å, 3 Cl at 2.62–2.65 Å
Sc ×4 at 0.2993 0.0000 0.7241; neighbours 2 C at 2.28 Å, 4 Cl at 2.49–2.66 Å
Sc ×4 at 0.1532 0.5000 0.7321; neighbours 1 C at 2.17 Å, 5 Cl at 2.51–2.79 Å
Sc ×2 at 0.0000 0.0000 0.0000; neighbours 6 Cl at 2.53–2.55 Å
C ×4 at 0.2383 0.5000 0.6256; neighbours 6 Sc at 2.17–2.37 Å
Cl ×4 at 0.0468 0.5000 0.8740; neighbours 3 Sc at 2.53–2.79 Å
Cl ×4 at 0.2121 0.0000 0.8751; neighbours 3 Sc at 2.53–2.59 Å
Cl ×4 at 0.3755 0.5000 0.8686; neighbours 3 Sc at 2.55–2.66 Å
Cl ×4 at 0.4290 0.5000 0.3753; neighbours 3 Sc at 2.51–2.65 Å
Cl ×4 at 0.0955 0.5000 0.3831; neighbours 3 Sc at 2.49–2.62 Å
Volume 372.9 Å³ per formula unit, formation energy -3746 kJ/mol

K2Fe2P2O7F2
Space group Pc (No. 7), 60 atoms in the conventional cell
Cell: a = 10.363 Å, b = 6.803 Å, c = 11.174 Å, β = 90.02 °
K ×2 at 0.0655 0.2474 0.8252; neighbours 2 F at 2.54–2.62 Å, 7 O at 2.76–3.52 Å
K ×2 at 0.5650 0.7532 0.6757; neighbours 2 F at 2.54–2.61 Å, 6 O at 2.75–3.07 Å
K ×2 at 0.9352 0.7457 0.6733; neighbours 2 F at 2.54–2.62 Å, 7 O at 2.76–3.48 Å
K ×2 at 0.4358 0.7451 0.3258; neighbours 2 F at 2.54–2.62 Å, 7 O at 2.75–3.53 Å
Fe ×2 at 0.2500 0.7505 0.8345; neighbours 2 F at 1.97 Å, 4 O at 2.14–2.21 Å
Fe ×2 at 0.7502 0.2491 0.6656; neighbours 2 F at 1.98 Å, 4 O at 2.14–2.21 Å
Fe ×2 at 0.5000 0.7515 0.0001; neighbours 2 F at 2.07 Å, 4 O at 2.10–2.13 Å
Fe ×2 at 1.0000 0.7516 0.9999; neighbours 2 F at 2.07 Å, 4 O at 2.10–2.13 Å
P ×2 at 0.2506 0.9669 0.5780; neighbours 4 O at 1.51–1.62 Å
P ×2 at 0.2495 0.4682 0.0780; neighbours 4 O at 1.51–1.62 Å
P ×2 at 0.7492 0.4697 0.9212; neighbours 4 O at 1.51–1.62 Å
P ×2 at 0.7503 0.0343 0.9227; neighbours 4 O at 1.51–1.63 Å
O ×2 at 0.3290 0.5793 0.9855; neighbours 1 P at 1.52 Å, 2 Fe at 2.13–2.21 Å, 1 K at 3.05 Å
O ×2 at 0.6713 0.9230 0.0155; neighbours 1 P at 1.52 Å, 2 Fe at 2.13–2.20 Å, 1 K at 3.04 Å
O ×2 at 0.8137 0.4514 0.8004; neighbours 1 P at 1.51 Å, 1 Fe at 2.14 Å, 2 K at 2.76–2.97 Å
O ×2 at 0.8906 0.9735 0.9166; neighbours 1 P at 1.51 Å, 1 Fe at 2.10 Å, 3 K at 2.79–3.48 Å
O ×2 at 0.7476 0.7471 0.4816; neighbours 2 P at 1.62 Å, 2 K at 2.88 Å
O ×2 at 0.2500 0.7491 0.5184; neighbours 2 P at 1.62 Å, 2 K at 2.88 Å
O ×2 at 0.6870 0.0479 0.8011; neighbours 1 P at 1.51 Å, 1 Fe at 2.14 Å, 2 K at 2.75–2.97 Å
O ×2 at 0.3903 0.9690 0.0859; neighbours 1 P at 1.51 Å, 1 Fe at 2.10 Å, 3 K at 2.80–3.53 Å
O ×2 at 0.6100 0.5357 0.9127; neighbours 1 P at 1.51 Å, 1 Fe at 2.10 Å, 2 K at 2.80–3.07 Å
O ×2 at 0.1097 0.5314 0.0849; neighbours 1 P at 1.51 Å, 1 Fe at 2.11 Å, 3 K at 2.79–3.52 Å
O ×2 at 0.1864 0.9514 0.6991; neighbours 1 P at 1.51 Å, 1 Fe at 2.14 Å, 2 K at 2.76–2.97 Å
O ×2 at 0.8289 0.5802 0.0139; neighbours 1 P at 1.52 Å, 2 Fe at 2.13–2.21 Å, 1 K at 3.05 Å
O ×2 at 0.3131 0.4524 0.1995; neighbours 1 P at 1.51 Å, 1 Fe at 2.15 Å, 2 K at 2.75–2.97 Å
O ×2 at 0.1714 0.9221 0.9852; neighbours 1 P at 1.52 Å, 2 Fe at 2.13–2.21 Å, 1 K at 3.05 Å
F ×2 at 0.9233 0.1289 0.6548; neighbours 2 Fe at 1.98–2.07 Å, 2 K at 2.54–2.62 Å
F ×2 at 0.0765 0.3693 0.3457; neighbours 2 Fe at 1.98–2.07 Å, 2 K at 2.54–2.62 Å
F ×2 at 0.4225 0.8723 0.8458; neighbours 2 Fe at 1.97–2.07 Å, 2 K at 2.54–2.62 Å
F ×2 at 0.5774 0.6289 0.1538; neighbours 2 Fe at 1.98–2.07 Å, 2 K at 2.54–2.61 Å
Volume 196.9 Å³ per formula unit, formation energy -3606 kJ/mol

UCoNiGe2
Space group P4/nmm (No. 129), 10 atoms in the conventional cell, origin choice 2
Cell: a = 4.032 Å, c = 9.571 Å
U ×2 at 0.2500 0.2500 0.2510; neighbours 9 Ge at 3.07–3.67 Å, 5 Co at 3.08–3.60 Å, 4 Ni at 3.14 Å, 4 U at 4.03 Å
Co ×2 at 0.2500 0.2500 0.6270; neighbours 5 Ge at 2.30–2.35 Å, 5 U at 3.08–3.60 Å
Ni ×2 at 0.2500 0.7500 0.0000; neighbours 4 Ge at 2.38 Å, 4 Ni at 2.85 Å, 4 U at 3.14 Å
Ge ×2 at 0.2500 0.7500 0.5000; neighbours 4 Co at 2.35 Å, 4 Ge at 2.85 Å, 4 U at 3.12 Å
Ge ×2 at 0.2500 0.2500 0.8671; neighbours 1 Co at 2.30 Å, 4 Ni at 2.38 Å, 5 U at 3.07–3.67 Å
Volume 77.8 Å³ per formula unit, formation energy -263 kJ/mol